Crystal structures (computed, ±1.2 kcal/mol per atom)

### Sr3Ti2O7
Space group I4/mmm (No. 139), 24 atoms in the conventional cell
Cell: a = 3.884 Å, c = 20.247 Å
Sr ×4 at 0.5000 0.5000 0.8158; neighbours 9 O at 2.47–2.75 Å
Sr ×2 at 0.0000 0.0000 0.5000; neighbours 12 O at 2.75 Å
Ti ×4 at 0.5000 0.5000 0.5975; neighbours 6 O at 1.94–1.97 Å
O ×8 at 0.0000 0.5000 0.9040; neighbours 2 Ti at 1.94 Å, 4 Sr at 2.64–2.75 Å
O ×4 at 0.0000 0.0000 0.8064; neighbours 1 Ti at 1.95 Å, 5 Sr at 2.47–2.75 Å
O ×2 at 0.0000 0.0000 0.0000; neighbours 2 Ti at 1.97 Å, 4 Sr at 2.75 Å
Volume 152.8 Å³ per formula unit, formation energy -949 kcal/mol

---

### ZrNbC2
Space group R-3m (No. 166), 12 atoms in the conventional cell
Cell: a = 3.224 Å, c = 15.856 Å
Zr ×3 at 0.3333 0.6667 0.6667; neighbours 6 C at 2.32 Å, 6 Zr at 3.22 Å, 6 Nb at 3.23 Å
Nb ×3 at 0.6667 0.3333 0.8333; neighbours 6 C at 2.25 Å, 6 Nb at 3.22 Å, 6 Zr at 3.23 Å
C ×6 at 0.3333 0.6667 0.9129; neighbours 3 Nb at 2.25 Å, 3 Zr at 2.32 Å
Volume 47.6 Å³ per formula unit, formation energy -81 kcal/mol

---

### Co2Mn3FeP6O24
Space group P1 (No. 1), 36 atoms in the conventional cell
Cell: a = 8.252 Å, b = 8.338 Å, c = 8.384 Å, α = 60.18 °, β = 60.97 °, γ = 60.86 °
Mn ×1 at 0.3574 0.3580 0.3588; neighbours 6 O at 1.82–1.93 Å
Mn ×1 at 0.1429 0.1429 0.1407; neighbours 6 O at 1.81–1.93 Å
Mn ×1 at 0.6382 0.6448 0.6425; neighbours 6 O at 1.88–2.16 Å
Fe ×1 at 0.8575 0.8559 0.8574; neighbours 6 O at 1.91–2.08 Å
Co ×1 at 0.0002 0.9990 0.0004; neighbours 6 O at 2.08–2.17 Å
Co ×1 at 0.5031 0.4983 0.4981; neighbours 6 O at 2.04–2.16 Å
P ×1 at 0.4504 0.7511 0.0488; neighbours 4 O at 1.49–1.56 Å
P ×1 at 0.7510 0.0441 0.4548; neighbours 4 O at 1.50–1.56 Å
P ×1 at 0.0439 0.4555 0.7484; neighbours 4 O at 1.50–1.56 Å
P ×1 at 0.9622 0.5357 0.2473; neighbours 4 O at 1.52 Å
P ×1 at 0.2511 0.9625 0.5386; neighbours 4 O at 1.52–1.54 Å
P ×1 at 0.5396 0.2523 0.9635; neighbours 4 O at 1.52–1.55 Å
O ×1 at 0.6962 0.8798 0.4871; neighbours 1 P at 1.51 Å, 1 Mn at 1.88 Å
O ×1 at 0.8798 0.4884 0.6920; neighbours 1 P at 1.50 Å, 1 Mn at 1.89 Å
O ×1 at 0.4744 0.6969 0.8925; neighbours 1 P at 1.49 Å, 1 Mn at 2.00 Å
O ×1 at 0.2480 0.9165 0.0737; neighbours 1 P at 1.56 Å, 1 Mn at 1.90 Å, 1 Co at 2.11 Å
O ×1 at 0.6137 0.8082 0.0164; neighbours 1 P at 1.50 Å, 1 Fe at 1.91 Å
O ×1 at 0.4308 0.5844 0.2510; neighbours 1 P at 1.56 Å, 1 Mn at 1.91 Å, 1 Co at 2.11 Å
O ×1 at 0.9137 0.0689 0.2536; neighbours 1 P at 1.55 Å, 1 Mn at 1.92 Å, 1 Co at 2.17 Å
O ×1 at 0.5849 0.2453 0.4334; neighbours 1 P at 1.56 Å, 1 Mn at 1.91 Å, 1 Co at 2.14 Å
O ×1 at 0.0142 0.3817 0.1673; neighbours 1 P at 1.52 Å, 1 Mn at 1.81 Å
O ×1 at 0.2467 0.4312 0.5853; neighbours 1 P at 1.56 Å, 1 Mn at 1.93 Å, 1 Co at 2.14 Å
O ×1 at 0.9552 0.7360 0.0865; neighbours 1 P at 1.53 Å, 1 Fe at 2.04 Å, 1 Co at 2.10 Å
O ×1 at 0.1808 0.0072 0.3788; neighbours 1 P at 1.52 Å, 1 Mn at 1.84 Å
O ×1 at 0.8087 0.0131 0.6147; neighbours 1 P at 1.50 Å, 1 Fe at 1.91 Å
O ×1 at 0.0643 0.2534 0.9154; neighbours 1 P at 1.56 Å, 1 Mn at 1.93 Å, 1 Co at 2.12 Å
O ×1 at 0.7628 0.5423 0.4031; neighbours 1 P at 1.52 Å, 1 Co at 2.04 Å, 1 Mn at 2.16 Å
O ×1 at 0.0147 0.6163 0.8027; neighbours 1 P at 1.50 Å, 1 Fe at 1.92 Å
O ×1 at 0.4150 0.7627 0.5498; neighbours 1 P at 1.54 Å, 1 Mn at 1.96 Å, 1 Co at 2.16 Å
O ×1 at 0.0902 0.9506 0.7353; neighbours 1 P at 1.53 Å, 1 Fe at 2.03 Å, 1 Co at 2.16 Å
O ×1 at 0.5498 0.4180 0.7642; neighbours 1 P at 1.55 Å, 1 Mn at 1.96 Å, 1 Co at 2.16 Å
O ×1 at 0.3828 0.1795 0.0007; neighbours 1 P at 1.52 Å, 1 Mn at 1.83 Å
O ×1 at 0.7391 0.0914 0.9508; neighbours 1 P at 1.53 Å, 1 Fe at 2.08 Å, 1 Co at 2.08 Å
O ×1 at 0.4928 0.3218 0.1226; neighbours 1 P at 1.52 Å, 1 Mn at 1.84 Å
O ×1 at 0.1168 0.4888 0.3282; neighbours 1 P at 1.53 Å, 1 Mn at 1.82 Å
O ×1 at 0.3273 0.1177 0.4955; neighbours 1 P at 1.52 Å, 1 Mn at 1.82 Å
Volume 414.0 Å³ per formula unit, formation energy -1804 kcal/mol